# Relaxed crystal structures (computed, machine-learned potential, ±0.03 eV/atom)

### MgSn2O4
Space group P1 (No. 1), 56 atoms in the conventional cell
Cell: a = 6.160 Å, b = 6.161 Å, c = 25.448 Å, α = 83.84 °, β = 86.02 °, γ = 60.24 °
Mg ×1 at 0.3962 0.3509 0.9085; neighbours 6 O at 2.01–2.46 Å
Mg ×1 at 0.3950 0.8655 0.8751; neighbours 6 O at 2.05–2.17 Å
Mg ×1 at 0.0172 0.1705 0.6332; neighbours 5 O at 1.98–2.56 Å
Mg ×1 at 0.0159 0.6671 0.6010; neighbours 6 O at 2.06–2.19 Å
Mg ×1 at 0.9308 0.3806 0.3311; neighbours 4 O at 1.93–2.15 Å
Mg ×1 at 0.4371 0.5566 0.5029; neighbours 4 O at 1.95–2.13 Å
Mg ×1 at 0.7189 0.0696 0.1470; neighbours 6 O at 2.01–2.23 Å
Mg ×1 at 0.3598 0.2053 0.2507; neighbours 5 O at 2.06–2.10 Å
Sn ×1 at 0.8960 0.8650 0.8761; neighbours 6 O at 2.00–2.14 Å
Sn ×1 at 0.7191 0.7809 0.7112; neighbours 3 O at 2.11–2.27 Å
Sn ×1 at 0.8965 0.3638 0.8763; neighbours 6 O at 2.01–2.14 Å
Sn ×1 at 0.7512 0.9215 0.4570; neighbours 5 O at 2.17–2.83 Å
Sn ×1 at 0.5091 0.6680 0.6093; neighbours 6 O at 2.02–2.10 Å
Sn ×1 at 0.4237 0.3892 0.7886; neighbours 3 O at 2.06–2.15 Å
Sn ×1 at 0.6937 0.5468 0.2302; neighbours 3 O at 2.06–2.18 Å
Sn ×1 at 0.5141 0.1697 0.6069; neighbours 6 O at 2.03–2.15 Å
Sn ×1 at 0.3532 0.4027 0.3817; neighbours 6 O at 2.00–2.15 Å
Sn ×1 at 0.1183 0.1730 0.5008; neighbours 6 O at 2.20–2.86 Å
Sn ×1 at 0.3595 0.8950 0.3794; neighbours 6 O at 2.01–2.13 Å
Sn ×1 at 0.2193 0.5694 0.1470; neighbours 6 O at 1.99–2.13 Å
Sn ×1 at 0.2191 0.0703 0.1471; neighbours 6 O at 1.99–2.14 Å
Sn ×1 at 0.9866 0.8750 0.2823; neighbours 4 O at 2.12–2.84 Å
Sn ×1 at 0.0775 0.9760 0.9830; neighbours 3 O at 2.12–2.20 Å
Sn ×1 at 0.7478 0.5913 0.0654; neighbours 3 O at 2.07–2.17 Å
O ×1 at 0.2018 0.1698 0.9261; neighbours 2 Mg at 2.01–2.17 Å, 2 Sn at 2.08–2.12 Å
O ×1 at 0.0558 0.0531 0.8357; neighbours 2 Sn at 2.03 Å, 1 Mg at 2.09 Å
O ×1 at 0.2015 0.7101 0.9259; neighbours 2 Mg at 2.01–2.16 Å, 2 Sn at 2.09–2.12 Å
O ×1 at 0.7616 0.1582 0.9284; neighbours 1 Mg at 2.03 Å, 3 Sn at 2.14–2.20 Å
O ×1 at 0.0897 0.5351 0.8374; neighbours 3 Sn at 2.09–2.15 Å, 1 Mg at 2.46 Å
O ×1 at 0.8355 0.9758 0.6515; neighbours 2 Mg at 2.01–2.18 Å, 2 Sn at 2.08–2.14 Å
O ×1 at 0.5520 0.0771 0.8421; neighbours 2 Sn at 2.05 Å, 2 Mg at 2.06–2.33 Å
O ×1 at 0.6699 0.8556 0.5668; neighbours 3 Sn at 2.04–2.83 Å, 1 Mg at 2.06 Å
O ×1 at 0.8234 0.5154 0.6554; neighbours 2 Mg at 1.98–2.19 Å, 2 Sn at 2.07–2.11 Å
O ×1 at 0.7304 0.6807 0.9133; neighbours 2 Sn at 2.00 Å, 1 Mg at 2.05 Å
O ×1 at 0.3794 0.9620 0.6587; neighbours 1 Mg at 2.06 Å, 3 Sn at 2.10–2.27 Å
O ×1 at 0.5523 0.5256 0.8422; neighbours 2 Sn at 2.05 Å, 2 Mg at 2.07–2.31 Å
O ×1 at 0.4518 0.8311 0.4601; neighbours 1 Mg at 1.95 Å, 3 Sn at 2.11–2.37 Å
O ×1 at 0.6714 0.3606 0.5645; neighbours 2 Mg at 2.04–2.56 Å, 3 Sn at 2.05–2.86 Å
O ×1 at 0.2136 0.8220 0.5583; neighbours 2 Sn at 2.06–2.31 Å, 2 Mg at 2.08–2.13 Å
O ×1 at 0.5969 0.5353 0.3629; neighbours 1 Mg at 1.94 Å, 2 Sn at 2.03 Å
O ×1 at 0.4405 0.3032 0.4625; neighbours 1 Mg at 1.95 Å, 3 Sn at 2.11–2.58 Å
O ×1 at 0.3379 0.4859 0.6461; neighbours 2 Sn at 2.02–2.03 Å, 1 Mg at 2.08 Å
O ×1 at 0.1155 0.7660 0.3908; neighbours 4 Sn at 2.00–2.84 Å
O ×1 at 0.1783 0.3120 0.5716; neighbours 2 Sn at 2.04–2.20 Å, 2 Mg at 2.10–2.13 Å
O ×1 at 0.6082 0.0293 0.3749; neighbours 3 Sn at 2.06–2.23 Å
O ×1 at 0.5212 0.3766 0.1994; neighbours 2 Sn at 2.06–2.11 Å, 2 Mg at 2.09–2.21 Å
O ×1 at 0.2057 0.4844 0.3033; neighbours 2 Mg at 2.09–2.14 Å, 2 Sn at 2.12–2.15 Å
O ×1 at 0.3867 0.2532 0.1094; neighbours 2 Sn at 2.01 Å, 1 Mg at 2.03 Å
O ×1 at 0.5215 0.9162 0.1994; neighbours 2 Sn at 2.06–2.11 Å, 2 Mg at 2.10–2.19 Å
O ×1 at 0.1168 0.2583 0.3956; neighbours 1 Mg at 1.93 Å, 3 Sn at 2.05–2.67 Å
O ×1 at 0.0735 0.3704 0.1975; neighbours 1 Mg at 2.06 Å, 3 Sn at 2.13–2.18 Å
O ×1 at 0.2084 0.0296 0.3025; neighbours 2 Mg at 2.07–2.15 Å, 2 Sn at 2.13 Å
O ×1 at 0.3943 0.7496 0.1093; neighbours 3 Sn at 2.03–2.17 Å
O ×1 at 0.8913 0.2515 0.1111; neighbours 2 Sn at 1.99–2.07 Å, 1 Mg at 2.01 Å
O ×1 at 0.0661 0.8749 0.1944; neighbours 3 Sn at 2.11–2.26 Å, 1 Mg at 2.23 Å
O ×1 at 0.8915 0.7480 0.1109; neighbours 2 Sn at 1.99–2.07 Å, 1 Mg at 2.02 Å
Volume 104.2 Å³ per formula unit, formation energy -2.037 eV/atom

### Mg2SnO4
Space group Fd-3m (No. 227), 56 atoms in the conventional cell, origin choice 2
Cell: a = 8.530 Å
Mg ×16 at 0.2500 0.2500 0.5000; neighbours 6 O at 2.07 Å
Sn ×8 at 0.1250 0.1250 0.1250; neighbours 4 O at 1.95 Å
O ×32 at 0.9927 0.2573 0.9927; neighbours 1 Sn at 1.95 Å, 3 Mg at 2.07 Å
Volume 77.6 Å³ per formula unit, formation energy -2.615 eV/atom
Same arrangement of atoms: CaMo2O4, CaV2O4, Zn2SnO4, Cu2AlO4


# Relaxed crystal structures (±0.7 kcal/mol per atom)

MgSnO3
Space group R-3 (No. 148), 30 atoms in the conventional cell
Cell: a = 5.236 Å, c = 14.020 Å
Mg ×6 at 0.0000 0.0000 0.3568; neighbours 6 O at 2.05–2.19 Å
Sn ×6 at 0.6667 0.3333 0.4810; neighbours 6 O at 2.02–2.11 Å
O ×18 at 0.3397 0.9701 0.4181; neighbours 2 Sn at 2.02–2.11 Å, 2 Mg at 2.05–2.19 Å
Volume 55.5 Å³ per formula unit, formation energy -282 kcal/mol
Same arrangement of atoms: ZnZrO3, MgZrO3, MgTiO3, CuVO3

---

Mg2SnO4
Space group Pbam (No. 55), 14 atoms in the conventional cell
Cell: a = 5.124 Å, b = 9.766 Å, c = 3.053 Å
Mg ×4 at 0.5197 0.2883 0.0000; neighbours 6 O at 2.00–2.24 Å
Sn ×2 at 0.5000 0.0000 0.5000; neighbours 6 O at 2.05 Å
O ×4 at 0.7182 0.8241 0.5000; neighbours 1 Sn at 2.05 Å, 4 Mg at 2.06–2.24 Å
O ×4 at 0.7099 0.0877 0.0000; neighbours 2 Mg at 2.00–2.19 Å, 2 Sn at 2.05 Å
Volume 76.4 Å³ per formula unit, formation energy -421 kcal/mol

---

MgSnO2
Space group P-1 (No. 2), 16 atoms in the conventional cell
Cell: a = 3.148 Å, b = 8.589 Å, c = 8.874 Å, α = 93.33 °, β = 97.89 °, γ = 92.23 °
Mg ×2 at 0.0497 0.2385 0.5468; neighbours 5 O at 1.98–2.23 Å
Mg ×2 at 0.4284 0.4214 0.2588; neighbours 4 O at 1.94–2.00 Å
Sn ×2 at 0.5799 0.9463 0.7671; neighbours 3 O at 2.06–2.13 Å
Sn ×2 at 0.0022 0.3197 0.8998; neighbours 4 O at 2.15–2.86 Å
O ×2 at 0.9515 0.9557 0.3442; neighbours 1 Mg at 1.98 Å, 2 Sn at 2.06 Å
O ×2 at 0.1289 0.5649 0.8779; neighbours 2 Mg at 1.97–2.00 Å, 2 Sn at 2.15–2.25 Å
O ×2 at 0.5081 0.7492 0.6076; neighbours 3 Mg at 1.94–2.09 Å, 1 Sn at 2.13 Å
O ×2 at 0.6052 0.3535 0.6886; neighbours 3 Mg at 1.97–2.23 Å, 2 Sn at 2.15–2.86 Å
Volume 59.2 Å³ per formula unit, formation energy -190 kcal/mol

---

MgSn2O5
Space group P2_1/m (No. 11), 16 atoms in the conventional cell
Cell: a = 5.088 Å, b = 3.134 Å, c = 12.345 Å, β = 93.59 °
Mg ×2 at 0.6395 0.2500 0.7639; neighbours 5 O at 2.00–2.29 Å
Sn ×2 at 0.0964 0.7500 0.6080; neighbours 6 O at 2.04–2.12 Å
Sn ×2 at 0.8844 0.2500 0.1010; neighbours 6 O at 2.01–2.10 Å
O ×2 at 0.1121 0.2500 0.2482; neighbours 2 Mg at 2.02 Å, 2 Sn at 2.09–2.12 Å
O ×2 at 0.8481 0.2500 0.5579; neighbours 3 Sn at 2.08 Å
O ×2 at 0.8579 0.2500 0.9322; neighbours 3 Sn at 2.08–2.10 Å, 1 Mg at 2.29 Å
O ×2 at 0.3500 0.2500 0.8707; neighbours 2 Sn at 2.01 Å, 1 Mg at 2.04 Å
O ×2 at 0.6658 0.7500 0.3467; neighbours 1 Mg at 2.00 Å, 2 Sn at 2.04 Å
Volume 98.2 Å³ per formula unit, formation energy -396 kcal/mol